## Relaxed crystal structure (calculated, ±0.03 eV/atom)

Ca3TbMn4O12
Space group Pm (No. 6), 20 atoms in the conventional cell
Cell: a = 5.259 Å, b = 7.459 Å, c = 5.338 Å, β = 90.15 °
Ca ×1 at 0.0085 0.5000 0.0438
Ca ×1 at 0.5081 0.0000 0.4583
Ca ×1 at 0.9901 0.0000 0.9570
Tb ×1 at 0.4906 0.5000 0.5510
Mn ×2 at 0.9985 0.7521 0.4994
Mn ×2 at 0.5012 0.2479 0.0029
O ×2 at 0.2151 0.7050 0.7838
O ×2 at 0.2944 0.2925 0.2935
O ×2 at 0.7928 0.2121 0.2087
O ×2 at 0.7043 0.7820 0.7058
O ×1 at 0.5736 0.5000 0.9824
O ×1 at 0.9192 0.5000 0.4843
O ×1 at 0.4246 0.0000 0.0159
O ×1 at 0.0724 0.0000 0.5190
Volume 209.4 Å³ per formula unit, formation energy -2.684 eV/atom